# Crystal structures (computed, from a machine-learned potential, ±0.03 eV/atom)

VO2
Space group P1 (No. 1), 102 atoms in the conventional cell
Cell: a = 11.027 Å, b = 11.067 Å, c = 11.113 Å, α = 95.21 °, β = 92.48 °, γ = 93.44 °
V: neighbours 4 to 7 O at 1.59–2.68 Å, 0 to 1 V at 2.74–2.85 Å
O: neighbours 1 to 4 V at 1.59–2.68 Å
Volume 39.6 Å³ per formula unit, formation energy -2.285 eV/atom

V3O5
Space group Cc (No. 9), 32 atoms in the conventional cell
Cell: a = 9.960 Å, b = 5.054 Å, c = 6.947 Å, β = 111.71 °
V ×4 at 0.9964 0.0058 0.4998; neighbours 6 O at 1.93–2.05 Å
V ×4 at 0.8678 0.5061 0.2773; neighbours 6 O at 1.73–2.15 Å, 1 V at 2.77 Å
V ×4 at 0.1286 0.5010 0.2192; neighbours 6 O at 1.89–2.12 Å, 1 V at 2.77 Å
O ×4 at 0.9991 0.8044 0.2540; neighbours 4 V at 2.00–2.07 Å
O ×4 at 0.8118 0.1613 0.3402; neighbours 3 V at 1.89–1.93 Å
O ×4 at 0.1978 0.8567 0.6617; neighbours 3 V at 1.73–2.05 Å
O ×4 at 0.9190 0.3454 0.0564; neighbours 4 V at 1.96–2.12 Å
O ×4 at 0.0794 0.6546 0.9414; neighbours 4 V at 1.95–2.15 Å
Volume 81.2 Å³ per formula unit, formation energy -2.552 eV/atom

VO2
Space group I-4m2 (No. 119), 24 atoms in the conventional cell
Cell: a = 5.769 Å, c = 8.153 Å
V ×8 at 0.5000 0.2212 0.6045; neighbours 6 O at 1.74–2.07 Å, 3 V at 2.55–2.84 Å
O ×8 at 0.0000 0.7305 0.3561; neighbours 3 V at 1.87–2.05 Å
O ×8 at 0.2265 0.0000 0.1063; neighbours 3 V at 1.74–2.07 Å
Volume 33.9 Å³ per formula unit, formation energy -2.301 eV/atom

V2O5
Space group Pnma (No. 62), 28 atoms in the conventional cell
Cell: a = 9.929 Å, b = 3.573 Å, c = 9.938 Å
V ×4 at 0.6246 0.2500 0.5141; neighbours 6 O at 1.58–2.69 Å
V ×4 at 0.5712 0.7500 0.1034; neighbours 5 O at 1.58–1.98 Å
O ×4 at 0.5023 0.2500 0.7552; neighbours 2 V at 1.58–2.69 Å
O ×4 at 0.5650 0.2500 0.0423; neighbours 3 V at 1.89–1.98 Å
O ×4 at 0.5709 0.7500 0.5362; neighbours 3 V at 1.88–2.01 Å
O ×4 at 0.7090 0.2500 0.3795; neighbours 1 V at 1.58 Å
O ×4 at 0.7454 0.7500 0.1405; neighbours 2 V at 1.77–1.80 Å
Volume 88.1 Å³ per formula unit, formation energy -2.314 eV/atom

---

# Crystal structure (±0.03 eV per atom)

### V2O5
Space group C2/m (No. 12), 42 atoms in the conventional cell
Cell: a = 15.140 Å, b = 3.592 Å, c = 10.052 Å, β = 109.98 °
V ×4 at 0.6180 0.5000 0.6190; neighbours 6 O at 1.59–2.28 Å
V ×4 at 0.7917 0.5000 0.9152; neighbours 6 O at 1.57–2.65 Å
V ×4 at 0.8392 0.5000 0.6056; neighbours 6 O at 1.57–2.36 Å
O ×4 at 0.6833 0.5000 0.4460; neighbours 4 V at 1.87–2.36 Å
O ×4 at 0.6086 0.5000 0.7717; neighbours 2 V at 1.59–2.65 Å
O ×4 at 0.7433 0.5000 0.0747; neighbours 3 V at 1.88–1.98 Å
O ×4 at 0.8638 0.5000 0.4213; neighbours 3 V at 1.88–2.01 Å
O ×4 at 0.7662 0.5000 0.7236; neighbours 3 V at 1.83–2.13 Å
O ×4 at 0.9015 0.5000 0.9794; neighbours 1 V at 1.57 Å
O ×4 at 0.9417 0.5000 0.7168; neighbours 1 V at 1.57 Å
O ×2 at 0.0000 0.0000 0.5000; neighbours 2 V at 1.78 Å
Volume 85.6 Å³ per formula unit, formation energy -16.24 eV per formula unit